# Crystal structures (calculated, ±0.05 eV per atom)

### SrAl2
Space group Fd-3m (No. 227), 24 atoms in the conventional cell, origin choice 2
Cell: a = 8.245 Å
Sr ×8 at 0.1250 0.6250 0.1250
Al ×16 at 0.7500 0.2500 0.5000
Volume 70.1 Å³ per formula unit, formation energy -0.85 eV per formula unit
Same arrangement of atoms: NbFe2, CaRh2, TaV2, LaCo2

### Sr3Al2
Space group P2_13 (No. 198), 60 atoms in the conventional cell
Cell: a = 12.962 Å
Sr ×4 at 0.0641 0.5641 0.9359
Sr ×4 at 0.6767 0.1767 0.3233
Sr ×4 at 0.3320 0.8320 0.6680
Sr ×12 at 0.4706 0.2180 0.0581
Sr ×12 at 0.5638 0.4673 0.1940
Al ×12 at 0.8984 0.2755 0.6909
Al ×12 at 0.9084 0.2391 0.1948
Volume 181.5 Å³ per formula unit, formation energy -0.47 eV per formula unit

### Ta24Al19
Space group P2_1/c (No. 14), 86 atoms in the conventional cell
Cell: a = 9.865 Å, b = 9.857 Å, c = 16.300 Å, β = 116.45 °
Ta ×4 at 0.1036 0.0987 0.1845
Ta ×4 at 0.5385 0.1390 0.0117
Ta ×4 at 0.3162 0.0556 0.0904
Ta ×4 at 0.1809 0.4204 0.4116
Ta ×4 at 0.2134 0.5697 0.1405
Ta ×4 at 0.3519 0.3458 0.0299
Ta ×4 at 0.7186 0.4320 0.1362
Ta ×4 at 0.0776 0.2732 0.0192
Ta ×4 at 0.8206 0.2037 0.0230
Ta ×4 at 0.1540 0.8422 0.1651
Ta ×4 at 0.4591 0.0147 0.2766
Ta ×4 at 0.0499 0.3779 0.2182
Al ×4 at 0.8994 0.4688 0.0407
Al ×4 at 0.3728 0.4730 0.3286
Al ×4 at 0.5739 0.2305 0.1902
Al ×4 at 0.3109 0.2957 0.1871
Al ×2 at 0.0000 0.0000 0.0000
Al ×4 at 0.5887 0.2906 0.3507
Al ×4 at 0.0669 0.1551 0.3488
Al ×4 at 0.3171 0.2139 0.3493
Al ×4 at 0.5701 0.1028 0.4558
Al ×4 at 0.1679 0.6607 0.3094
Volume 709.6 Å³ per formula unit, formation energy -13.06 eV per formula unit

### Ta13Al23
Space group R3m (No. 160), 324 atoms in the conventional cell
Cell: a = 13.483 Å, c = 33.129 Å
Ta ×9 at 0.5821 0.4179 0.9462
Ta ×9 at 0.7854 0.2146 0.7387
Ta ×18 at 0.9579 0.2950 0.8244
Ta ×3 at 0.0000 0.0000 0.9143
Ta ×9 at 0.2139 0.7861 0.6970
Ta ×3 at 0.6667 0.3333 0.7410
Ta ×9 at 0.5437 0.4563 0.8645
Ta ×3 at 0.3333 0.6667 0.6676
Ta ×9 at 0.2150 0.7850 0.7933
Ta ×9 at 0.1272 0.8728 0.8794
Ta ×18 at 0.3735 0.9952 0.9992
Ta ×3 at 0.3333 0.6667 0.8239
Ta ×9 at 0.2082 0.7918 0.9486
Ta ×3 at 0.0000 0.0000 0.7542
Ta ×3 at 0.3333 0.6667 0.9169
Al ×3 at 0.0000 0.0000 0.8358
Al ×9 at 0.1008 0.8992 0.7142
Al ×3 at 0.6667 0.3333 0.8856
Al ×9 at 0.7360 0.2640 0.8161
Al ×9 at 0.7747 0.5494 0.8872
Al ×9 at 0.5581 0.1163 0.7791
Al ×3 at 0.0000 0.0000 0.6731
Al ×9 at 0.8890 0.1110 0.7668
Al ×9 at 0.3995 0.6005 0.9950
Al ×9 at 0.4607 0.5393 0.9350
Al ×18 at 0.3274 0.4728 0.8689
Al ×9 at 0.3965 0.6035 0.7451
Al ×9 at 0.4589 0.5411 0.6834
Al ×18 at 0.9996 0.8113 0.9545
Al ×9 at 0.8933 0.1067 0.8745
Al ×9 at 0.7968 0.2032 0.9693
Al ×18 at 0.3338 0.9778 0.7451
Al ×9 at 0.1008 0.2015 0.7986
Al ×9 at 0.5608 0.4392 0.7028
Al ×9 at 0.4577 0.5423 0.8067
Al ×18 at 0.6697 0.6486 0.9126
Volume 579.5 Å³ per formula unit, formation energy -10.20 eV per formula unit

### Ta17Al12
Space group I-43m (No. 217), 58 atoms in the conventional cell
Cell: a = 9.916 Å
Ta ×2 at 0.5000 0.5000 0.5000
Ta ×8 at 0.6763 0.3237 0.6763
Ta ×24 at 0.9570 0.3644 0.6356
Al ×24 at 0.2219 0.5909 0.4091
Volume 487.5 Å³ per formula unit, formation energy -4.99 eV per formula unit

### TaAl3
Space group I4/mmm (No. 139), 8 atoms in the conventional cell
Cell: a = 3.826 Å, c = 8.531 Å
Ta ×2 at 0.0000 0.0000 0.0000
Al ×2 at 0.0000 0.0000 0.5000
Al ×4 at 0.5000 0.0000 0.7500
Volume 62.4 Å³ per formula unit, formation energy -1.43 eV per formula unit
Same arrangement of atoms: ZrSn3

### Ta2Al
Space group P4_2/mnm (No. 136), 30 atoms in the conventional cell
Cell: a = 9.880 Å, c = 5.182 Å
Ta ×4 at 0.1015 0.8985 0.5000
Ta ×8 at 0.3705 0.9644 0.5000
Ta ×8 at 0.3182 0.6818 0.2486
Al ×2 at 0.5000 0.5000 0.5000
Al ×8 at 0.4339 0.2369 0.5000
Volume 50.6 Å³ per formula unit, formation energy -0.82 eV per formula unit

### TiTaAl6
Space group P4/mmm (No. 123), 8 atoms in the conventional cell
Cell: a = 3.824 Å, c = 8.579 Å
Ta ×1 at 0.0000 0.0000 0.0000
Ti ×1 at 0.5000 0.5000 0.5000
Al ×1 at 0.5000 0.5000 0.0000
Al ×1 at 0.0000 0.0000 0.5000
Al ×4 at 0.0000 0.5000 0.2508
Volume 125.4 Å³ per formula unit, formation energy -3.05 eV per formula unit
Same arrangement of atoms: TiMoAl6, NbMoAl6


# Crystal structures (±6 kJ/mol per atom)

U6Ta4Al43
Space group P6_3/mcm (No. 193), 106 atoms in the conventional cell
Cell: a = 11.032 Å, c = 17.647 Å
U ×12; neighbours 15 Al at 3.04–3.47 Å, 1 U at 3.36 Å, 1 Ta at 3.53 Å
Ta ×2; neighbours 12 Al at 2.69–2.88 Å
Ta ×6; neighbours 10 Al at 2.61–2.74 Å, 2 U at 3.53 Å
Al ×12; neighbours 1 Ta at 2.70 Å, 7 Al at 2.72–2.87 Å, 2 U at 3.10 Å
Al ×12; neighbours 2 Ta at 2.69 Å, 7 Al at 2.73–2.94 Å, 1 U at 3.47 Å
Al ×12; neighbours 6 Al at 2.72–2.84 Å, 4 U at 3.09–3.36 Å
Al ×6; neighbours 2 Ta at 2.61 Å, 10 Al at 2.83–2.94 Å
Al ×8; neighbours 9 Al at 2.69–2.82 Å, 3 U at 3.25 Å
Al ×12; neighbours 9 Al at 2.72–3.02 Å, 1 Ta at 2.88 Å, 2 U at 3.19–3.21 Å
Al ×24; neighbours 6 Al at 2.69–2.87 Å, 1 Ta at 2.74 Å, 2 U at 3.04–3.33 Å
Volume 930.1 Å³ per formula unit, formation energy -1334 kJ/mol

Y6Ta4Al43
Space group P6_3/mcm (No. 193), 106 atoms in the conventional cell
Cell: a = 11.047 Å, c = 17.761 Å
Y ×12; neighbours 15 Al at 3.05–3.45 Å, 1 Ta at 3.49 Å, 1 Y at 3.49 Å
Ta ×2; neighbours 12 Al at 2.69–2.88 Å
Ta ×6; neighbours 10 Al at 2.61–2.75 Å, 2 Y at 3.49 Å
Al ×12; neighbours 1 Ta at 2.71 Å, 7 Al at 2.73–2.86 Å, 2 Y at 3.08 Å
Al ×12; neighbours 2 Ta at 2.69 Å, 7 Al at 2.74–2.94 Å, 1 Y at 3.45 Å
Al ×12; neighbours 6 Al at 2.74–2.86 Å, 4 Y at 3.12–3.41 Å
Al ×6; neighbours 2 Ta at 2.61 Å, 10 Al at 2.83–2.94 Å
Al ×8; neighbours 9 Al at 2.71–2.85 Å, 3 Y at 3.25 Å
Al ×12; neighbours 9 Al at 2.74–3.02 Å, 1 Ta at 2.88 Å, 2 Y at 3.26 Å
Al ×24; neighbours 6 Al at 2.71–2.87 Å, 1 Ta at 2.75 Å, 2 Y at 3.05–3.32 Å
Volume 938.6 Å³ per formula unit, formation energy -1708 kJ/mol